## Sr2MgCrHfO6 polymorphs (computed, machine-learned potential, ±1.7 kcal/mol)

1) Immm, 161.1 Å³ per formula unit, relative energy 36.3 kcal/mol; a = 5.615 Å, b = 5.674 Å, c = 10.111 Å
   Sr (0.500, 0.500, 0.681): 8 O at 2.72–3.05 Å
   Hf (0.500, 0.000, 0.000): 6 O at 2.04–2.10 Å
   Mg (0.000, 0.000, 0.500): 4 O at 1.98 Å
   Cr (0.500, 0.000, 0.500): 4 O at 1.95 Å
   O (0.000, 0.500, 0.708): 1 Hf at 2.10 Å, 4 Sr at 2.82–3.05 Å
   O (0.746, 0.758, 0.500): 1 Cr at 1.95 Å, 1 Mg at 1.98 Å, 1 Hf at 2.04 Å, 2 Sr at 2.72 Å

2) P-1, 153.4 Å³ per formula unit, relative energy 0.0 kcal/mol; a = 5.329 Å, b = 5.545 Å, c = 6.202 Å, α = 116.3 °, β = 108.6 °, γ = 90.3 °
   Sr (0.312, 0.286, 0.076): 7 O at 2.41–3.01 Å
   Hf (0.500, 0.000, 0.500): 6 O at 2.02–2.13 Å
   Mg (0.000, 0.000, 0.500): 6 O at 2.02–2.22 Å
   Cr (0.000, 0.500, 0.500): 4 O at 2.03 Å
   O (0.839, 0.160, 0.817): 1 Hf at 2.02 Å, 1 Mg at 2.22 Å, 3 Sr at 2.41–3.01 Å
   O (0.292, 0.324, 0.651): 1 Mg at 2.02 Å, 1 Cr at 2.03 Å, 1 Hf at 2.13 Å, 2 Sr at 2.53–2.71 Å
   O (0.291, 0.829, 0.653): 1 Mg at 2.02 Å, 1 Cr at 2.03 Å, 1 Hf at 2.12 Å, 2 Sr at 2.53–2.69 Å

* * *

## Relaxed crystal structures (±0.03 eV/atom)

CuCrHfS4
Space group P2_12_12_1 (No. 19), 28 atoms in the conventional cell
Cell: a = 6.673 Å, b = 7.244 Å, c = 10.390 Å
Hf ×4 at 0.1482 0.8246 0.5005; neighbours 7 S at 2.52–2.77 Å
Cr ×4 at 0.5399 0.7731 0.7836; neighbours 6 S at 2.31–2.54 Å
Cu ×4 at 0.9691 0.7402 0.8921; neighbours 3 S at 2.25–2.29 Å
S ×4 at 0.3850 0.7340 0.3194; neighbours 1 Cu at 2.28 Å, 1 Cr at 2.54 Å, 2 Hf at 2.54–2.60 Å
S ×4 at 0.3488 0.5749 0.6354; neighbours 2 Cr at 2.46 Å, 2 Hf at 2.55–2.65 Å
S ×4 at 0.7909 0.6636 0.0686; neighbours 2 Cu at 2.25–2.29 Å, 1 Cr at 2.31 Å, 1 Hf at 2.59 Å
S ×4 at 0.4446 0.9632 0.6162; neighbours 2 Cr at 2.31–2.48 Å, 2 Hf at 2.52–2.77 Å
Volume 125.6 Å³ per formula unit, formation energy -0.981 eV/atom

CuCrHfS4
Space group P1 (No. 1), 28 atoms in the conventional cell
Cell: a = 6.103 Å, b = 7.096 Å, c = 12.776 Å, α = 73.91 °, β = 88.83 °, γ = 89.79 °
Hf ×1 at 0.0930 0.7621 0.7409; neighbours 6 S at 2.46–2.62 Å
Hf ×1 at 0.4368 0.0232 0.2357; neighbours 6 S at 2.48–2.60 Å
Hf ×1 at 0.4433 0.5119 0.2495; neighbours 6 S at 2.50–2.55 Å
Hf ×1 at 0.6042 0.4750 0.7544; neighbours 6 S at 2.45–2.61 Å
Cr ×1 at 0.9337 0.7711 0.2534; neighbours 6 S at 2.39–2.48 Å
Cr ×1 at 0.0957 0.2515 0.7537; neighbours 6 S at 2.38–2.45 Å
Cr ×1 at 0.9295 0.2592 0.2531; neighbours 6 S at 2.39–2.45 Å
Cr ×1 at 0.6106 0.0034 0.7529; neighbours 6 S at 2.40–2.44 Å
Cu ×1 at 0.2896 0.8965 0.0422; neighbours 4 S at 2.24–2.62 Å
Cu ×1 at 0.4281 0.9113 0.4601; neighbours 4 S at 2.22–2.39 Å
Cu ×1 at 0.7540 0.3698 0.5422; neighbours 4 S at 2.22–2.38 Å
Cu ×1 at 0.0771 0.6360 0.9652; neighbours 4 S at 2.21–2.56 Å
S ×1 at 0.7707 0.9597 0.3630; neighbours 1 Cu at 2.39 Å, 2 Cr at 2.39 Å, 1 Hf at 2.59 Å
S ×1 at 0.9335 0.0748 0.6352; neighbours 1 Cu at 2.38 Å, 2 Cr at 2.42–2.44 Å, 1 Hf at 2.46 Å
S ×1 at 0.0894 0.5691 0.1445; neighbours 2 Cu at 2.21–2.62 Å, 2 Cr at 2.44 Å, 1 Hf at 2.54 Å
S ×1 at 0.2551 0.4390 0.8678; neighbours 1 Cu at 2.36 Å, 1 Cr at 2.45 Å, 2 Hf at 2.52–2.62 Å
S ×1 at 0.0823 0.0721 0.1346; neighbours 1 Cu at 2.30 Å, 2 Cr at 2.42–2.44 Å, 1 Hf at 2.52 Å
S ×1 at 0.2716 0.9541 0.8611; neighbours 2 Cu at 2.24–2.56 Å, 2 Cr at 2.43 Å, 1 Hf at 2.58 Å
S ×1 at 0.7808 0.4605 0.3614; neighbours 1 Cu at 2.22 Å, 2 Cr at 2.41–2.43 Å, 1 Hf at 2.50 Å
S ×1 at 0.9487 0.5518 0.6317; neighbours 1 Cu at 2.30 Å, 1 Cr at 2.44 Å, 2 Hf at 2.48–2.56 Å
S ×1 at 0.6223 0.8212 0.1263; neighbours 1 Cu at 2.31 Å, 1 Cr at 2.48 Å, 2 Hf at 2.51–2.55 Å
S ×1 at 0.7768 0.1778 0.8675; neighbours 2 Cr at 2.38–2.40 Å, 1 Hf at 2.45 Å
S ×1 at 0.2557 0.2062 0.3651; neighbours 1 Cu at 2.36 Å, 1 Cr at 2.44 Å, 2 Hf at 2.52–2.60 Å
S ×1 at 0.4567 0.8129 0.6397; neighbours 1 Cu at 2.22 Å, 1 Cr at 2.44 Å, 2 Hf at 2.52–2.61 Å
S ×1 at 0.2574 0.7108 0.3639; neighbours 1 Cu at 2.38 Å, 1 Cr at 2.42 Å, 2 Hf at 2.55–2.59 Å
S ×1 at 0.4276 0.2902 0.6395; neighbours 1 Cu at 2.31 Å, 2 Cr at 2.43 Å, 1 Hf at 2.49 Å
S ×1 at 0.6203 0.3301 0.1287; neighbours 1 Cr at 2.45 Å, 2 Hf at 2.48 Å
S ×1 at 0.7559 0.6985 0.8666; neighbours 1 Cu at 2.33 Å, 1 Cr at 2.42 Å, 2 Hf at 2.55–2.60 Å
Volume 132.9 Å³ per formula unit, formation energy -1.154 eV/atom

* * *

## Mg6CrHfO8 polymorphs (±10 kJ/mol)

A) P4/mmm, 162.3 Å³ per formula unit, relative energy 97.0 kJ/mol
   Hf: 6 O at 2.13 Å
   Mg: 6 O at 2.10–2.32 Å
   Cr: 6 O at 2.14–2.29 Å
   O: 0 to 2 Hf at 2.13 Å, 4 to 6 Mg at 2.10–2.32 Å, 0 to 2 Cr at 2.14–2.29 Å

B) P4/mmm, 158.6 Å³ per formula unit, relative energy 0.0 kJ/mol
   Hf: 6 O at 2.12–2.27 Å
   Mg: 6 O at 2.03–2.31 Å
   Cr: 6 O at 2.12–2.39 Å
   O: 2 to 6 Mg at 2.03–2.31 Å, 0 to 2 Cr at 2.12–2.39 Å, 0 to 2 Hf at 2.12–2.27 Å